Crystal structures (computed, ±0.05 eV/atom)

### SmFeNi4
Space group P-6m2 (No. 187), 6 atoms in the conventional cell
Cell: a = 4.973 Å, c = 3.923 Å
Sm ×1 at 0.3333 0.6667 0.0000
Fe ×1 at 0.6667 0.3333 0.0000
Ni ×1 at 0.0000 0.0000 0.0000
Ni ×3 at 0.3316 0.1658 0.5000
Volume 84.0 Å³ per formula unit, formation energy -0.216 eV/atom

### FeNiSn
Space group P-6m2 (No. 187), 3 atoms in the conventional cell
Cell: a = 4.206 Å, c = 2.873 Å
Fe ×1 at 0.3333 0.6667 0.0000
Ni ×1 at 0.0000 0.0000 0.0000
Sn ×1 at 0.6667 0.3333 0.5000
Volume 44.0 Å³ per formula unit, formation energy 0.183 eV/atom


Crystal structure (±5 kJ/mol per atom)

FeNiSn
Space group P6_3/mmc (No. 194), 6 atoms in the conventional cell
Cell: a = 4.323 Å, c = 5.261 Å
Fe ×2; neighbours 2 Fe at 2.63 Å, 6 Sn at 2.82 Å, 6 Ni at 2.82 Å
Ni ×2; neighbours 5 Sn at 2.50–2.63 Å, 6 Fe at 2.82 Å
Sn ×2; neighbours 5 Ni at 2.50–2.63 Å, 6 Fe at 2.82 Å
Volume 42.6 Å³ per formula unit, formation energy -23 kJ/mol